Relaxed crystal structures (computed, from a machine-learned potential, ±3 kJ/mol per atom)

### Na2LiFeSi6O15
Space group Cmce (No. 64), 200 atoms in the conventional cell
Cell: a = 13.984 Å, b = 17.289 Å, c = 10.074 Å
Na ×8 at 0.0000 0.5844 0.7477
Na ×8 at 0.2500 0.7771 0.7500
Li ×8 at 0.2474 0.0000 0.0000
Fe ×8 at 0.7500 0.0870 0.7500
Si ×16 at 0.8864 0.3689 0.9860
Si ×16 at 0.1145 0.9278 0.8084
Si ×16 at 0.1138 0.1897 0.9582
O ×16 at 0.1355 0.2776 0.0055
O ×8 at 0.0000 0.0562 0.1894
O ×8 at 0.0000 0.1766 0.9344
O ×8 at 0.0000 0.3833 0.0110
O ×16 at 0.8335 0.3303 0.3238
O ×16 at 0.6451 0.1382 0.4146
O ×16 at 0.6412 0.1126 0.1676
O ×16 at 0.1673 0.9936 0.1615
O ×16 at 0.8290 0.0781 0.5853
Volume 304.5 Å³ per formula unit, formation energy -6985 kJ/mol

### NaLi3Fe4Si8O24
Space group P1 (No. 1), 40 atoms in the conventional cell
Cell: a = 5.281 Å, b = 6.473 Å, c = 12.708 Å, α = 90.04 °, β = 99.42 °, γ = 104.34 °
Na ×1 at 0.1008 0.7061 0.8534
Li ×1 at 0.6269 0.7470 0.3708
Li ×1 at 0.3840 0.2558 0.6278
Li ×1 at 0.8734 0.2544 0.1262
Fe ×1 at 0.8068 0.1027 0.5496
Fe ×1 at 0.2957 0.0996 0.0519
Fe ×1 at 0.6944 0.8967 0.9510
Fe ×1 at 0.2057 0.9011 0.4483
Si ×1 at 0.8488 0.6151 0.6010
Si ×1 at 0.3394 0.6146 0.1063
Si ×1 at 0.0567 0.2044 0.8080
Si ×1 at 0.5755 0.2099 0.3071
Si ×1 at 0.6435 0.3821 0.8977
Si ×1 at 0.1656 0.3888 0.3973
Si ×1 at 0.4419 0.7962 0.6909
Si ×1 at 0.9281 0.7940 0.1947
O ×1 at 0.6457 0.6498 0.6791
O ×1 at 0.1315 0.6486 0.1820
O ×1 at 0.3544 0.3629 0.8255
O ×1 at 0.8751 0.3625 0.3255
O ×1 at 0.8484 0.3490 0.8192
O ×1 at 0.3710 0.3537 0.3211
O ×1 at 0.1408 0.6419 0.6731
O ×1 at 0.6281 0.6423 0.1806
O ×1 at 0.8732 0.8015 0.5142
O ×1 at 0.3685 0.8020 0.0198
O ×1 at 0.0414 0.0356 0.9030
O ×1 at 0.5537 0.0326 0.3992
O ×1 at 0.6233 0.1957 0.9841
O ×1 at 0.1402 0.2041 0.4858
O ×1 at 0.4577 0.9712 0.5983
O ×1 at 0.9489 0.9685 0.1015
O ×1 at 0.7314 0.3762 0.5530
O ×1 at 0.2229 0.3760 0.0566
O ×1 at 0.0122 0.1052 0.6889
O ×1 at 0.5213 0.1128 0.1876
O ×1 at 0.7542 0.6177 0.9505
O ×1 at 0.2820 0.6279 0.4462
O ×1 at 0.5008 0.8974 0.8095
O ×1 at 0.9861 0.8964 0.3135
Volume 414.8 Å³ per formula unit, formation energy -10496 kJ/mol

### Na3Li2Fe5Si10O30
Space group P1 (No. 1), 100 atoms in the conventional cell
Cell: a = 6.485 Å, b = 7.340 Å, c = 22.207 Å, α = 85.62 °, β = 86.10 °, γ = 85.24 °
Na: neighbours 8 O at 2.34–2.91 Å
Li: neighbours 4 O at 2.01–2.22 Å
Fe: neighbours 6 O at 1.91–2.14 Å
Si: neighbours 4 O at 1.59–1.64 Å
O: neighbours 1 to 2 Si at 1.59–1.64 Å, 0 to 1 Li at 2.01–2.22 Å, 0 to 2 Fe at 1.91–2.14 Å, 0 to 2 Na at 2.34–2.91 Å
Volume 524.1 Å³ per formula unit, formation energy -13090 kJ/mol

### Na3LiFe4Si8O24
Space group P2 (No. 3), 40 atoms in the conventional cell
Cell: a = 5.282 Å, b = 8.726 Å, c = 9.419 Å, β = 104.07 °
Na ×1 at 0.5000 0.2981 0.5000
Na ×1 at 0.5000 0.2030 0.0000
Na ×1 at 0.0000 0.7042 0.5000
Li ×1 at 0.0000 0.7561 0.0000
Fe ×1 at 0.0000 0.3973 0.0000
Fe ×1 at 0.5000 0.9018 0.5000
Fe ×1 at 0.5000 0.6025 0.0000
Fe ×1 at 0.0000 0.0997 0.5000
Si ×2 at 0.7977 0.0885 0.7929
Si ×2 at 0.3016 0.5920 0.2914
Si ×2 at 0.7050 0.9111 0.2057
Si ×2 at 0.1972 0.4110 0.7089
O ×2 at 0.5782 0.9937 0.8541
O ×2 at 0.0855 0.4940 0.3531
O ×2 at 0.9197 0.0083 0.1438
O ×2 at 0.4156 0.5088 0.6486
O ×2 at 0.8017 0.2581 0.8585
O ×2 at 0.3061 0.7589 0.3599
O ×2 at 0.7084 0.7439 0.1360
O ×2 at 0.1940 0.2437 0.6407
O ×2 at 0.7240 0.0791 0.6149
O ×2 at 0.2216 0.5853 0.1133
O ×2 at 0.7772 0.9205 0.3839
O ×2 at 0.2744 0.4217 0.8865
Volume 421.1 Å³ per formula unit, formation energy -10467 kJ/mol

### Li4Ni2Fe3Nb3O16
Space group P1 (No. 1), 28 atoms in the conventional cell
Cell: a = 5.961 Å, b = 5.986 Å, c = 9.496 Å, α = 90.60 °, β = 90.06 °, γ = 119.65 °
Li ×1 at 0.3534 0.6744 0.0949
Li ×1 at 0.9719 0.9951 0.9964
Li ×1 at 0.2383 0.1207 0.5415
Li ×1 at 0.6840 0.3418 0.6379
Nb ×1 at 0.6523 0.8254 0.7651
Nb ×1 at 0.8702 0.6591 0.2863
Nb ×1 at 0.7916 0.1237 0.3084
Fe ×1 at 0.1522 0.8215 0.7913
Fe ×1 at 0.1488 0.3349 0.7920
Fe ×1 at 0.3349 0.2031 0.2655
Ni ×1 at 0.3045 0.6454 0.5173
Ni ×1 at 0.6384 0.3232 0.9939
O ×1 at 0.1673 0.8497 0.3965
O ×1 at 0.0324 0.5170 0.6652
O ×1 at 0.3377 0.6725 0.8946
O ×1 at 0.9808 0.9906 0.6736
O ×1 at 0.9809 0.9894 0.1846
O ×1 at 0.1431 0.3084 0.3955
O ×1 at 0.4699 0.9651 0.6538
O ×1 at 0.4682 0.4999 0.6558
O ×1 at 0.2927 0.1505 0.8981
O ×1 at 0.6570 0.8132 0.3974
O ×1 at 0.5365 0.4992 0.1610
O ×1 at 0.5267 0.0409 0.1685
O ×1 at 0.6694 0.3403 0.4022
O ×1 at 0.8115 0.6711 0.8909
O ×1 at 0.9800 0.4797 0.1743
O ×1 at 0.8075 0.1455 0.8897
Volume 294.5 Å³ per formula unit, formation energy -5809 kJ/mol

### Li5Fe3Nb2O10
Space group P-1 (No. 2), 40 atoms in the conventional cell
Cell: a = 5.160 Å, b = 7.860 Å, c = 10.353 Å, α = 71.81 °, β = 79.77 °, γ = 71.38 °
Li ×2 at 0.5143 0.9974 0.2511
Li ×2 at 0.7699 0.9007 0.5035
Li ×2 at 0.7719 0.9028 0.0082
Li ×2 at 0.5982 0.2862 0.0089
Li ×2 at 0.6004 0.2923 0.5007
Nb ×2 at 0.9181 0.1866 0.2554
Nb ×2 at 0.8880 0.1911 0.7562
Fe ×1 at 0.0000 0.5000 0.5000
Fe ×2 at 0.3017 0.3924 0.2489
Fe ×1 at 0.0000 0.5000 0.0000
Fe ×2 at 0.3142 0.3956 0.7444
O ×2 at 0.9311 0.3558 0.8655
O ×2 at 0.9503 0.3391 0.3739
O ×2 at 0.6785 0.4407 0.1332
O ×2 at 0.6716 0.4385 0.6245
O ×2 at 0.8536 0.0440 0.1307
O ×2 at 0.8451 0.0485 0.6278
O ×2 at 0.7682 0.7544 0.3642
O ×2 at 0.7653 0.7593 0.8733
O ×2 at 0.5695 0.1578 0.3624
O ×2 at 0.5682 0.1495 0.8719
Volume 188.3 Å³ per formula unit, formation energy -4275 kJ/mol

### LiFeNbO4
Space group Pnma (No. 62), 28 atoms in the conventional cell
Cell: a = 6.164 Å, b = 5.977 Å, c = 8.607 Å
Li ×4 at 0.4886 0.7500 0.8934
Nb ×4 at 0.7829 0.7500 0.2460
Fe ×4 at 0.5000 0.0000 0.5000
O ×4 at 0.7495 0.7500 0.0262
O ×4 at 0.2839 0.2500 0.5265
O ×8 at 0.0033 0.5255 0.2545
Volume 79.3 Å³ per formula unit, formation energy -1575 kJ/mol

### Li4Fe3NbO8
Space group C2/m (No. 12), 32 atoms in the conventional cell
Cell: a = 10.292 Å, b = 5.962 Å, c = 5.947 Å, β = 125.24 °
Li ×2 at 0.0000 0.5000 0.0000
Li ×4 at 0.2500 0.2500 0.5000
Li ×2 at 0.0000 0.0000 0.0000
Nb ×2 at 0.5000 0.5000 0.5000
Fe ×4 at 0.2500 0.7500 0.0000
Fe ×2 at 0.0000 0.5000 0.5000
O ×4 at 0.2367 0.5000 0.7573
O ×8 at 0.0045 0.7575 0.2697
O ×4 at 0.7370 0.5000 0.7302
Volume 149.0 Å³ per formula unit, formation energy -3286 kJ/mol


Crystal structures of Li3FeO3 (±1.1 kcal/mol)

A) Cmce, 70.2 Å³ per formula unit, relative energy 3.5 kcal/mol; a = 5.605 Å, b = 9.057 Å, c = 11.070 Å
   Li (0.750, 0.022, 0.750): 3 O at 1.94 Å
   Li (0.735, 0.000, 0.500): 4 O at 1.96–2.08 Å
   Li (0.000, 0.793, 0.377): 4 O at 1.91–2.00 Å
   Fe (0.000, 0.783, 0.641): 4 O at 1.82–1.90 Å
   O (0.000, 0.989, 0.632): 1 Fe at 1.87 Å, 5 Li at 1.94–2.08 Å
   O (0.000, 0.840, 0.011): 1 Fe at 1.82 Å, 3 Li at 1.91–1.96 Å
   O (0.750, 0.263, 0.250): 2 Fe at 1.90 Å, 3 Li at 1.94–2.00 Å

B) Pnma, 68.8 Å³ per formula unit, relative energy 0.0 kcal/mol; a = 5.778 Å, b = 5.759 Å, c = 8.273 Å
   Li (0.996, 0.519, 0.251): 4 O at 1.93–2.06 Å
   Li (0.251, 0.250, 0.976): 4 O at 1.96–2.05 Å
   Fe (0.217, 0.250, 0.517): 4 O at 1.83–1.91 Å
   O (0.000, 0.000, 0.500): 2 Fe at 1.91 Å, 4 Li at 2.05–2.06 Å
   O (0.026, 0.750, 0.888): 1 Fe at 1.83 Å, 3 Li at 1.93–1.96 Å
   O (0.241, 0.750, 0.238): 1 Fe at 1.85 Å, 5 Li at 1.95–1.98 Å

C) P4_2/mnm, 67.2 Å³ per formula unit, relative energy 4.9 kcal/mol; a = 8.683 Å, c = 3.565 Å
   Li (0.602, 0.859, 0.500): 4 O at 1.88–2.24 Å
   Li (0.667, 0.667, 0.000): 4 O at 1.92–1.96 Å
   Fe (0.616, 0.384, 0.500): 4 O at 1.80–1.90 Å
   O (0.602, 0.602, 0.500): 2 Fe at 1.90 Å, 4 Li at 1.96–2.24 Å
   O (0.612, 0.177, 0.500): 1 Fe at 1.80 Å, 4 Li at 1.88–1.92 Å